# Crystal structures (calculated, ±0.05 eV/atom)

### Sc5Ge4
Space group Pnma (No. 62), 36 atoms in the conventional cell
Cell: a = 7.078 Å, b = 13.707 Å, c = 7.210 Å
Sc ×8 at 0.1341 0.1221 0.6638; neighbours 6 Ge at 2.68–2.84 Å, 10 Sc at 3.16–4.06 Å
Sc ×8 at 0.9805 0.0967 0.1786; neighbours 7 Ge at 2.81–3.22 Å, 11 Sc at 3.31–4.20 Å
Sc ×4 at 0.3014 0.2500 0.9991; neighbours 6 Ge at 2.72–2.92 Å, 8 Sc at 3.16–3.38 Å
Ge ×8 at 0.2066 0.9587 0.4640; neighbours 8 Sc at 2.68–3.22 Å
Ge ×4 at 0.9351 0.2500 0.8838; neighbours 1 Ge at 2.64 Å, 8 Sc at 2.72–3.01 Å
Ge ×4 at 0.1717 0.2500 0.3561; neighbours 1 Ge at 2.64 Å, 8 Sc at 2.73–3.04 Å
Volume 174.9 Å³ per formula unit, formation energy -0.899 eV/atom

### KHSi2O5
Space group Pmc2_1 (No. 26), 36 atoms in the conventional cell
Cell: a = 8.105 Å, b = 4.712 Å, c = 12.517 Å
K ×2 at 0.0000 0.7256 0.4562; neighbours 8 O at 2.72–3.48 Å
K ×2 at 0.5000 0.8028 0.5363; neighbours 8 O at 2.76–3.54 Å
Si ×4 at 0.3122 0.2210 0.3132; neighbours 4 O at 1.57–1.64 Å
Si ×4 at 0.8117 0.2748 0.6877; neighbours 4 O at 1.61 Å
H ×4 at 0.7500 0.2804 0.5121; neighbours 1 O at 1.04 Å
O ×4 at 0.3029 0.9982 0.2125; neighbours 2 Si at 1.62–1.64 Å, 1 K at 2.88 Å
O ×4 at 0.8037 0.5060 0.7826; neighbours 2 Si at 1.61–1.64 Å, 1 K at 2.91 Å
O ×4 at 0.2579 0.0848 0.4225; neighbours 1 Si at 1.57 Å, 2 K at 2.72–2.76 Å
O ×4 at 0.7558 0.4187 0.5767; neighbours 1 H at 1.04 Å, 1 Si at 1.61 Å, 2 K at 2.80–2.88 Å
O ×2 at 0.0000 0.8417 0.1815; neighbours 2 Si at 1.62 Å, 2 K at 3.48 Å
O ×2 at 0.5000 0.6552 0.8116; neighbours 2 Si at 1.63 Å, 2 K at 3.52–3.54 Å
Volume 119.5 Å³ per formula unit, formation energy -2.709 eV/atom

### Ba8Cu4Hg4O17
Space group P-1 (No. 2), 33 atoms in the conventional cell
Cell: a = 7.668 Å, b = 8.559 Å, c = 10.218 Å, α = 109.59 °, β = 90.08 °, γ = 116.40 °
Ba ×2 at 0.5742 0.1485 0.7970; neighbours 8 O at 2.71–2.84 Å
Ba ×2 at 0.0720 0.1440 0.7878; neighbours 9 O at 2.73–2.87 Å
Ba ×2 at 0.3242 0.6474 0.7947; neighbours 8 O at 2.72–2.84 Å
Ba ×2 at 0.8237 0.6485 0.7969; neighbours 8 O at 2.72–2.85 Å
Cu ×2 at 0.7507 0.9999 0.9999; neighbours 4 O at 1.91 Å
Cu ×1 at 0.5000 0.5000 0.0000; neighbours 4 O at 1.92 Å
Cu ×1 at 0.0000 0.5000 0.0000; neighbours 4 O at 1.92 Å
Hg ×2 at 0.8798 0.2397 0.5000; neighbours 3 O at 1.98–2.60 Å
Hg ×2 at 0.3717 0.2468 0.4999; neighbours 3 O at 1.99–2.69 Å
O ×2 at 0.6694 0.8507 0.7102; neighbours 1 Hg at 1.99 Å, 4 Ba at 2.77–2.87 Å
O ×2 at 0.1783 0.8536 0.7090; neighbours 1 Hg at 1.98 Å, 4 Ba at 2.82–2.85 Å
O ×2 at 0.4358 0.3596 0.7100; neighbours 1 Hg at 1.99 Å, 4 Ba at 2.78–2.87 Å
O ×2 at 0.9264 0.3555 0.7091; neighbours 1 Hg at 1.98 Å, 4 Ba at 2.82–2.84 Å
O ×2 at 0.8735 0.2503 0.0006; neighbours 2 Cu at 1.92 Å, 4 Ba at 2.71–2.79 Å
O ×2 at 0.3767 0.2501 0.0001; neighbours 2 Cu at 1.92 Å, 4 Ba at 2.71–2.79 Å
O ×1 at 0.5000 0.0000 0.0000; neighbours 2 Cu at 1.92 Å, 4 Ba at 2.71–2.73 Å
O ×1 at 0.0000 0.0000 0.0000; neighbours 2 Cu at 1.91 Å, 4 Ba at 2.72–2.78 Å
O ×2 at 0.2501 0.5004 0.0003; neighbours 2 Cu at 1.92 Å, 4 Ba at 2.71–2.78 Å
O ×1 at 0.0000 0.0000 0.5000; neighbours 4 Hg at 2.60–2.69 Å, 2 Ba at 2.73 Å
Volume 556.9 Å³ per formula unit, formation energy -1.826 eV/atom

### Mg14FeSn
Space group P-6m2 (No. 187), 16 atoms in the conventional cell
Cell: a = 6.273 Å, c = 10.090 Å
Mg ×3 at 0.6642 0.8321 0.0000; neighbours 10 Mg at 3.05–3.16 Å, 2 Fe at 3.14 Å
Mg ×3 at 0.6667 0.8333 0.5000; neighbours 10 Mg at 3.10–3.19 Å, 2 Sn at 3.14 Å
Mg ×6 at 0.8296 0.1704 0.2414; neighbours 1 Fe at 3.01 Å, 10 Mg at 3.05–3.21 Å, 1 Sn at 3.15 Å
Mg ×2 at 0.3333 0.6667 0.2510; neighbours 12 Mg at 3.10–3.14 Å
Fe ×1 at 0.6667 0.3333 0.0000; neighbours 12 Mg at 3.01–3.14 Å
Sn ×1 at 0.6667 0.3333 0.5000; neighbours 12 Mg at 3.14–3.15 Å
Volume 343.8 Å³ per formula unit, formation energy 0.041 eV/atom
Same arrangement of atoms: Mg14ZrZn, Mg14MoSb, Mg14CoNi, LiMg14Zn

### Lu3B5O12
Space group Pmna (No. 53), 80 atoms in the conventional cell
Cell: a = 12.700 Å, b = 4.557 Å, c = 12.370 Å
Lu ×8 at 0.6354 0.4987 0.6936; neighbours 8 O at 2.15–2.57 Å
Lu ×4 at 0.8678 0.5000 0.5000; neighbours 8 O at 2.19–2.42 Å
B ×4 at 0.0000 0.9569 0.1261; neighbours 4 O at 1.40–1.56 Å
B ×8 at 0.2980 0.0323 0.1509; neighbours 4 O at 1.42–1.53 Å
B ×4 at 0.3384 0.0000 0.5000; neighbours 4 O at 1.45–1.49 Å
B ×4 at 0.5000 0.0368 0.8501; neighbours 4 O at 1.41–1.56 Å
O ×8 at 0.0960 0.1657 0.9257; neighbours 2 B at 1.45–1.49 Å, 1 Lu at 2.18 Å
O ×8 at 0.7667 0.1918 0.0644; neighbours 2 B at 1.49–1.53 Å, 2 Lu at 2.35–2.47 Å
O ×4 at 0.0000 0.2610 0.1393; neighbours 1 B at 1.40 Å, 2 Lu at 2.15 Å
O ×8 at 0.7041 0.2796 0.8483; neighbours 1 B at 1.42 Å, 3 Lu at 2.32 Å
O ×4 at 0.5000 0.2575 0.9302; neighbours 1 B at 1.41 Å, 2 Lu at 2.19 Å
O ×8 at 0.0950 0.1621 0.3544; neighbours 2 B at 1.48–1.51 Å, 2 Lu at 2.42–2.57 Å
O ×4 at 0.7500 0.1598 0.2500; neighbours 2 B at 1.49 Å, 2 Lu at 2.24 Å
O ×4 at 0.5000 0.1961 0.7385; neighbours 2 B at 1.56 Å, 2 Lu at 2.27 Å
Volume 179.0 Å³ per formula unit, formation energy -3.294 eV/atom

### MoC8N4Cl7
Space group P1 (No. 1), 40 atoms in the conventional cell
Cell: a = 8.136 Å, b = 9.278 Å, c = 11.725 Å, α = 83.98 °, β = 89.63 °, γ = 89.81 °
Mo ×1 at 0.5273 0.0559 0.4932; neighbours 5 Cl at 2.24–2.71 Å
Mo ×1 at 0.0288 0.9423 0.0126; neighbours 5 Cl at 2.24–2.71 Å
C ×1 at 0.0538 0.8641 0.5953; neighbours 1 N at 1.17 Å
C ×1 at 0.0364 0.2175 0.4030; neighbours 1 N at 1.19 Å
C ×1 at 0.5315 0.7848 0.0942; neighbours 1 N at 1.19 Å
C ×1 at 0.5619 0.1389 0.9048; neighbours 1 N at 1.18 Å
C ×1 at 0.1630 0.6841 0.7553; neighbours 1 C at 1.32 Å, 1 N at 1.37 Å, 1 Cl at 1.72 Å
C ×1 at 0.9557 0.9733 0.3501; neighbours 1 N at 1.33 Å, 1 Cl at 1.74 Å
C ×1 at 0.4534 0.0285 0.1517; neighbours 1 N at 1.33 Å, 1 Cl at 1.74 Å
C ×1 at 0.6765 0.3116 0.7413; neighbours 1 C at 1.32 Å, 1 N at 1.37 Å, 1 Cl at 1.72 Å
C ×1 at 0.0685 0.5833 0.8102; neighbours 1 N at 1.31 Å, 1 C at 1.32 Å
C ×1 at 0.8559 0.4498 0.1839; neighbours 1 N at 1.19 Å
C ×1 at 0.3833 0.5538 0.3156; neighbours 1 N at 1.19 Å
C ×1 at 0.5848 0.4157 0.6884; neighbours 1 N at 1.31 Å, 1 C at 1.32 Å
C ×1 at 0.0939 0.3779 0.9640; neighbours 1 N at 1.19 Å
C ×1 at 0.6672 0.4698 0.0133; neighbours 1 N at 1.35 Å, 1 Cl at 1.70 Å
C ×1 at 0.1850 0.5382 0.4825; neighbours 1 N at 1.35 Å, 1 Cl at 1.70 Å
C ×1 at 0.6097 0.6215 0.5349; neighbours 1 N at 1.19 Å
N ×1 at 0.1029 0.7812 0.6701; neighbours 2 C at 1.17–1.37 Å
N ×1 at 0.9800 0.1034 0.3854; neighbours 2 C at 1.19–1.33 Å
N ×1 at 0.4774 0.8991 0.1149; neighbours 2 C at 1.19–1.33 Å
N ×1 at 0.6149 0.2180 0.8287; neighbours 2 C at 1.18–1.37 Å
N ×1 at 0.0896 0.4780 0.8923; neighbours 2 C at 1.19–1.31 Å
N ×1 at 0.7541 0.4627 0.1112; neighbours 2 C at 1.19–1.35 Å
N ×1 at 0.2771 0.5418 0.3861; neighbours 2 C at 1.19–1.35 Å
N ×1 at 0.6065 0.5206 0.6061; neighbours 2 C at 1.19–1.31 Å
Cl ×1 at 0.3267 0.1619 0.5919; neighbours 1 Mo at 2.27 Å
Cl ×1 at 0.6160 0.2602 0.3935; neighbours 1 Mo at 2.24 Å
Cl ×1 at 0.1126 0.7386 0.1155; neighbours 1 Mo at 2.24 Å
Cl ×1 at 0.8306 0.8375 0.9133; neighbours 1 Mo at 2.27 Å
Cl ×1 at 0.3617 0.9088 0.4053; neighbours 1 Mo at 2.25 Å
Cl ×1 at 0.6676 0.9629 0.6472; neighbours 1 Mo at 2.24 Å
Cl ×1 at 0.1762 0.0288 0.8590; neighbours 1 Mo at 2.24 Å
Cl ×1 at 0.8602 0.0917 0.0980; neighbours 1 Mo at 2.25 Å
Cl ×1 at 0.3678 0.7009 0.7878; neighbours 1 C at 1.72 Å
Cl ×1 at 0.7555 0.9139 0.3769; neighbours 1 C at 1.74 Å, 1 Mo at 2.71 Å
Cl ×1 at 0.2523 0.0875 0.1273; neighbours 1 C at 1.74 Å, 1 Mo at 2.71 Å
Cl ×1 at 0.8789 0.2863 0.7038; neighbours 1 C at 1.72 Å
Cl ×1 at 0.4679 0.4271 0.0455; neighbours 1 C at 1.70 Å
Cl ×1 at 0.9869 0.5780 0.4459; neighbours 1 C at 1.70 Å
Volume 440.0 Å³ per formula unit, formation energy 0.673 eV/atom